NaBaPO4 polymorphs (calculated, from a machine-learned potential, ±7 meV/atom)

A) P2_1/c, 104.0 Å³ per formula unit, energy above the lowest 30 meV/atom; a = 5.390 Å, b = 7.835 Å, c = 11.108 Å, β = 117.5 °
   Ba: 9 O at 2.68–2.96 Å
   Na: 6 O at 2.30–2.83 Å
   P: 4 O at 1.54–1.55 Å
   O: 1 P at 1.54–1.55 Å, 0 to 2 Na at 2.30–2.83 Å, 2 to 3 Ba at 2.68–2.96 Å
B) P3m1, 97.1 Å³ per formula unit, energy above the lowest 0 meV/atom; a = 5.566 Å, c = 7.238 Å
   Ba: 10 to 12 O at 2.59–3.22 Å
   Na: 6 to 7 O at 2.23–2.79 Å
   P: 4 O at 1.52–1.55 Å
   O: 1 P at 1.52–1.55 Å, 0 to 3 Na at 2.23–2.79 Å, 2 to 4 Ba at 2.59–3.22 Å

* * *

NaBaPrNbO6 polymorphs (±6 kJ/mol)

A) F-43m, 146.1 Å³ per formula unit, energy above the lowest 12.0 kJ/mol; a = 8.361 Å
   Ba: 12 O at 2.96 Å
   Na: 12 O at 2.96 Å
   Pr: 6 O at 2.20 Å
   Nb: 6 O at 1.98 Å
   O: 1 Nb at 1.98 Å, 1 Pr at 2.20 Å, 2 Ba at 2.96 Å, 2 Na at 2.96 Å
B) Pnnn, 143.1 Å³ per formula unit, energy above the lowest 0.0 kJ/mol; a = 8.282 Å, b = 8.309 Å, c = 8.320 Å
   Ba: 12 O at 2.69–3.27 Å
   Na: 4 to 8 O at 2.58–3.00 Å
   Pr: 6 O at 2.20–2.23 Å
   Nb: 6 O at 1.99 Å
   O: 1 Nb at 1.99 Å, 1 Pr at 2.20–2.23 Å, 1 Na at 2.58–3.00 Å, 2 Ba at 2.69–3.27 Å

* * *

NaBaPrSbO6 polymorphs

A) Pnnn, 142.8 Å³ per formula unit, energy above the lowest 0.0 kJ/mol; a = 8.287 Å, b = 8.301 Å, c = 8.303 Å
   Ba: 12 O at 2.75–3.08 Å
   Na: 4 to 8 O at 2.61–2.83 Å
   Pr: 6 O at 2.19 Å
   Sb: 6 O at 1.98 Å
   O: 1 Sb at 1.98 Å, 1 Pr at 2.19 Å, 1 Na at 2.61–2.83 Å, 2 Ba at 2.75–3.08 Å
B) F-43m, 144.3 Å³ per formula unit, energy above the lowest 3.7 kJ/mol; a = 8.326 Å
   Ba: 12 O at 2.95 Å
   Na: 12 O at 2.95 Å
   Pr: 6 O at 2.19 Å
   Sb: 6 O at 1.98 Å
   O: 1 Sb at 1.98 Å, 1 Pr at 2.19 Å, 2 Ba at 2.95 Å, 2 Na at 2.95 Å